Crystal structures (computed, ±0.05 eV/atom)

MnSb
Space group P6_3/mmc (No. 194), 4 atoms in the conventional cell
Cell: a = 4.108 Å, c = 5.733 Å
Mn ×2 at 0.0000 0.0000 0.0000; neighbours 6 Sb at 2.77 Å, 2 Mn at 2.87 Å
Sb ×2 at 0.6667 0.3333 0.7500; neighbours 6 Mn at 2.77 Å
Volume 41.9 Å³ per formula unit, formation energy -0.172 eV/atom

MnSb4
Space group P4/mmm (No. 123), 5 atoms in the conventional cell
Cell: a = 3.037 Å, c = 14.801 Å
Mn ×1 at 0.5000 0.5000 0.0000; neighbours 2 Sb at 2.75 Å, 4 Mn at 3.04 Å
Sb ×2 at 0.5000 0.5000 0.1861; neighbours 1 Mn at 2.75 Å, 5 Sb at 3.04–3.15 Å
Sb ×2 at 0.5000 0.5000 0.3992; neighbours 6 Sb at 2.98–3.15 Å
Volume 136.5 Å³ per formula unit, formation energy 0.220 eV/atom

MnSb
Space group Pm-3m (No. 221), 2 atoms in the conventional cell
Cell: a = 3.452 Å
Mn ×1 at 0.5000 0.5000 0.5000; neighbours 8 Sb at 2.99 Å, 6 Mn at 3.45 Å
Sb ×1 at 0.0000 0.0000 0.0000; neighbours 8 Mn at 2.99 Å
Volume 41.1 Å³ per formula unit, formation energy 0.141 eV/atom

Crystal structures (±1.2 kcal/mol per atom)

### Mn3Sb
Space group Fm-3m (No. 225), 16 atoms in the conventional cell
Cell: a = 6.027 Å
Mn ×8 at 0.7500 0.7500 0.2500; neighbours 4 Sb at 2.61 Å, 10 Mn at 2.61–3.01 Å
Mn ×4 at 0.5000 0.0000 0.0000; neighbours 8 Mn at 2.61 Å, 6 Sb at 3.01 Å
Sb ×4 at 0.5000 0.0000 0.5000; neighbours 14 Mn at 2.61–3.01 Å
Volume 54.7 Å³ per formula unit, formation energy 3 kcal/mol
Same arrangement of atoms: Yb3Ac, V3Mo, Sr3Zr, Eu3Ta

---

### MnSb
Space group Fm-3m (No. 225), 8 atoms in the conventional cell
Cell: a = 5.622 Å
Mn ×4 at 0.0000 0.5000 0.5000; neighbours 6 Sb at 2.81 Å
Sb ×4 at 0.5000 0.0000 0.0000; neighbours 6 Mn at 2.81 Å
Volume 44.4 Å³ per formula unit, formation energy -3 kcal/mol
Same arrangement of atoms: BaS, LaO, YN, TmS